# Crystal structures (computed, ±0.05 eV per atom)

### LiH2B5O9
Space group P2_1/c (No. 14), 68 atoms in the conventional cell
Cell: a = 5.508 Å, b = 8.994 Å, c = 13.467 Å, β = 92.28 °
Li ×4 at 0.0249 0.0874 0.6980; neighbours 4 O at 1.90–2.03 Å
B ×4 at 0.6848 0.8201 0.6850; neighbours 4 O at 1.44–1.49 Å
B ×4 at 0.7352 0.9586 0.8437; neighbours 3 O at 1.36 Å
B ×4 at 0.4028 0.7948 0.8188; neighbours 3 O at 1.35–1.37 Å
B ×4 at 0.7804 0.8600 0.5090; neighbours 3 O at 1.35–1.37 Å
B ×4 at 0.9847 0.6645 0.5999; neighbours 3 O at 1.35–1.38 Å
H ×4 at 0.1629 0.7571 0.9220; neighbours 1 O at 0.97 Å
H ×4 at 0.6236 0.0056 0.4181; neighbours 1 O at 0.98 Å
O ×4 at 0.8517 0.0534 0.9082; neighbours 2 B at 1.35 Å
O ×4 at 0.5414 0.8843 0.8812; neighbours 2 B at 1.37 Å
O ×4 at 0.2018 0.7286 0.8548; neighbours 1 H at 0.97 Å, 1 B at 1.36 Å, 1 Li at 1.90 Å
O ×4 at 0.8060 0.9345 0.7494; neighbours 2 B at 1.36–1.49 Å, 1 Li at 1.97 Å
O ×4 at 0.4574 0.7716 0.7234; neighbours 2 B at 1.35–1.44 Å
O ×4 at 0.6373 0.8867 0.5861; neighbours 2 B at 1.35–1.48 Å
O ×4 at 0.8507 0.6902 0.6800; neighbours 2 B at 1.35–1.49 Å, 1 Li at 1.98 Å
O ×4 at 0.7606 0.9354 0.4203; neighbours 1 H at 0.98 Å, 1 B at 1.37 Å, 1 Li at 2.03 Å
O ×4 at 0.9616 0.7550 0.5170; neighbours 2 B at 1.37 Å
Volume 166.7 Å³ per formula unit, formation energy -41.57 eV per formula unit

### LiH16BO10
Space group P1 (No. 1), 28 atoms in the conventional cell
Cell: a = 6.093 Å, b = 6.398 Å, c = 6.479 Å, α = 60.74 °, β = 89.88 °, γ = 88.95 °
Li ×1 at 0.7071 0.3253 0.3309; neighbours 4 O at 1.91–1.94 Å
B ×1 at 0.2837 0.6547 0.6648; neighbours 4 O at 1.46–1.48 Å
H ×1 at 0.4499 0.9908 0.9995; neighbours 1 O at 0.98 Å
H ×1 at 0.2177 0.3037 0.7708; neighbours 1 O at 0.97 Å
H ×1 at 0.2818 0.0163 0.4420; neighbours 1 O at 0.97 Å
H ×1 at 0.2229 0.7576 0.9143; neighbours 1 O at 0.97 Å
H ×1 at 0.9488 0.5291 0.4878; neighbours 1 O at 0.98 Å
H ×1 at 0.9463 0.9561 0.5289; neighbours 1 O at 0.98 Å
H ×1 at 0.9521 0.4745 0.9738; neighbours 1 O at 0.98 Å
H ×1 at 0.5938 0.5547 0.8138; neighbours 1 O at 0.97 Å
H ×1 at 0.7003 0.5979 0.4916; neighbours 1 O at 0.98 Å
H ×1 at 0.6981 0.8916 0.5902; neighbours 1 O at 0.98 Å
H ×1 at 0.2460 0.9416 0.1594; neighbours 1 O at 0.98 Å
H ×1 at 0.8187 0.2482 0.0097; neighbours 1 O at 0.98 Å
H ×1 at 0.7950 0.8428 0.1252; neighbours 1 O at 0.98 Å
H ×1 at 0.7931 0.9942 0.8466; neighbours 1 O at 0.98 Å
H ×1 at 0.3218 0.4206 0.1746; neighbours 1 O at 0.98 Å
H ×1 at 0.3215 0.3869 0.4309; neighbours 1 O at 0.98 Å
O ×1 at 0.2894 0.9918 0.9966; neighbours 2 H at 0.98 Å
O ×1 at 0.3889 0.3261 0.3319; neighbours 2 H at 0.98 Å, 1 Li at 1.94 Å
O ×1 at 0.7475 0.9954 0.9908; neighbours 2 H at 0.98 Å
O ×1 at 0.5257 0.6618 0.6614; neighbours 1 H at 0.97 Å, 1 B at 1.48 Å
O ×1 at 0.8123 0.3914 0.0280; neighbours 2 H at 0.98 Å, 1 Li at 1.91 Å
O ×1 at 0.8101 0.5664 0.3983; neighbours 2 H at 0.98 Å, 1 Li at 1.91 Å
O ×1 at 0.8076 0.0125 0.5645; neighbours 2 H at 0.98 Å, 1 Li at 1.92 Å
O ×1 at 0.2017 0.6173 0.8954; neighbours 1 H at 0.97 Å, 1 B at 1.48 Å
O ×1 at 0.1996 0.4603 0.6302; neighbours 1 H at 0.97 Å, 1 B at 1.47 Å
O ×1 at 0.2003 0.8775 0.4642; neighbours 1 H at 0.97 Å, 1 B at 1.46 Å
Volume 220.3 Å³ per formula unit, formation energy -37.83 eV per formula unit

### Li3H2B5O10
Space group P4_12_12 (No. 92), 80 atoms in the conventional cell
Cell: a = 6.798 Å, c = 14.445 Å
Li ×8 at 0.6371 0.3497 0.3429; neighbours 5 O at 1.95–2.40 Å
Li ×4 at 0.8060 0.1940 0.7500; neighbours 6 O at 2.01–2.43 Å
B ×8 at 0.7487 0.2398 0.5225; neighbours 4 O at 1.46–1.49 Å
B ×8 at 0.5075 0.2465 0.6437; neighbours 3 O at 1.35–1.37 Å
B ×4 at 0.0627 0.9373 0.7500; neighbours 4 O at 1.46–1.48 Å
H ×8 at 0.9055 0.5087 0.2639; neighbours 1 O at 0.97 Å
O ×8 at 0.6452 0.4047 0.4800; neighbours 2 B at 1.46 Å, 2 Li at 2.01 Å
O ×8 at 0.6907 0.0493 0.4800; neighbours 2 B at 1.36–1.49 Å, 1 Li at 2.43 Å
O ×8 at 0.9615 0.2659 0.5113; neighbours 1 H at 0.97 Å, 1 B at 1.47 Å, 2 Li at 1.95–2.08 Å
O ×8 at 0.8232 0.1266 0.3323; neighbours 2 B at 1.37–1.48 Å, 2 Li at 1.98–2.40 Å
O ×8 at 0.6994 0.2224 0.6211; neighbours 2 B at 1.35–1.47 Å, 1 Li at 2.01 Å
Volume 166.9 Å³ per formula unit, formation energy -49.80 eV per formula unit